Relaxed crystal structures (calculated, ±5 kJ/mol per atom)

### Na3Yb
Space group Pm-3m (No. 221), 4 atoms in the conventional cell
Cell: a = 5.409 Å
Na ×3 at 0.0000 0.5000 0.5000; neighbours 8 Na at 3.82 Å, 4 Yb at 3.82 Å
Yb ×1 at 0.0000 0.0000 0.0000; neighbours 12 Na at 3.82 Å
Volume 158.3 Å³ per formula unit, formation energy 33 kJ/mol
Same arrangement of atoms: CsBa3, LuBi3, Cd3In, PmSm3

### LiVHP2O8
Space group P1 (No. 1), 52 atoms in the conventional cell
Cell: a = 7.664 Å, b = 7.853 Å, c = 9.581 Å, α = 90.05 °, β = 112.23 °, γ = 90.07 °
Li ×1 at 0.6438 0.3753 0.7733; neighbours 5 O at 1.90–2.13 Å
Li ×1 at 0.8531 0.8781 0.7286; neighbours 5 O at 1.88–2.15 Å
Li ×1 at 0.3629 0.6245 0.2198; neighbours 5 O at 1.93–2.10 Å
Li ×1 at 0.8539 0.8777 0.2245; neighbours 5 O at 1.88–2.10 Å
V ×1 at 0.0169 0.4942 0.7514; neighbours 6 O at 1.73–2.06 Å
V ×1 at 0.4836 0.9930 0.7493; neighbours 6 O at 1.73–2.04 Å
V ×1 at 0.9995 0.4917 0.2510; neighbours 6 O at 1.80–2.05 Å
V ×1 at 0.4897 0.0112 0.2547; neighbours 6 O at 1.74–2.05 Å
P ×1 at 0.2318 0.8414 0.9356; neighbours 4 O at 1.49–1.59 Å
P ×1 at 0.7419 0.6580 0.9322; neighbours 4 O at 1.52–1.55 Å
P ×1 at 0.2639 0.3350 0.5634; neighbours 4 O at 1.49–1.61 Å
P ×1 at 0.2360 0.8387 0.4324; neighbours 4 O at 1.49–1.61 Å
P ×1 at 0.7538 0.1614 0.5674; neighbours 4 O at 1.52–1.55 Å
P ×1 at 0.7501 0.6645 0.4365; neighbours 4 O at 1.52–1.55 Å
P ×1 at 0.2643 0.3455 0.0667; neighbours 4 O at 1.49–1.59 Å
P ×1 at 0.7527 0.1617 0.0657; neighbours 4 O at 1.51–1.55 Å
H ×1 at 0.5157 0.5177 0.9857; neighbours 1 O at 1.02 Å
H ×1 at 0.5274 0.5112 0.4876; neighbours 1 O at 1.01 Å
H ×1 at 0.9798 0.0192 0.5143; neighbours 1 O at 1.01 Å
H ×1 at 0.9811 0.0216 0.0146; neighbours 1 O at 1.01 Å
O ×1 at 0.0562 0.9411 0.9050; neighbours 1 P at 1.49 Å, 1 Li at 1.88 Å
O ×1 at 0.1287 0.3273 0.9024; neighbours 1 P at 1.53 Å, 1 V at 1.90 Å
O ×1 at 0.1897 0.6650 0.8662; neighbours 1 P at 1.52 Å, 1 V at 1.91 Å
O ×1 at 0.3556 0.9350 0.8572; neighbours 1 P at 1.59 Å, 1 V at 1.73 Å
O ×1 at 0.5592 0.5546 0.9022; neighbours 1 H at 1.02 Å, 1 P at 1.55 Å, 1 Li at 2.13 Å
O ×1 at 0.6313 0.1768 0.8978; neighbours 1 P at 1.53 Å, 1 Li at 1.99 Å, 1 V at 2.04 Å
O ×1 at 0.6916 0.8304 0.8556; neighbours 1 P at 1.52 Å, 1 V at 2.00 Å, 1 Li at 2.07 Å
O ×1 at 0.8474 0.5526 0.8549; neighbours 1 P at 1.53 Å, 1 V at 1.96 Å, 1 Li at 2.01 Å
O ×1 at 0.1484 0.4361 0.6466; neighbours 1 P at 1.61 Å, 1 V at 1.73 Å
O ×1 at 0.3037 0.1593 0.6341; neighbours 1 P at 1.52 Å, 1 V at 1.92 Å
O ×1 at 0.3705 0.8236 0.5966; neighbours 1 P at 1.53 Å, 1 V at 1.92 Å
O ×1 at 0.4423 0.4298 0.5898; neighbours 1 P at 1.49 Å, 1 Li at 1.90 Å
O ×1 at 0.6519 0.0550 0.6484; neighbours 1 P at 1.54 Å, 1 V at 1.94 Å, 1 Li at 2.00 Å
O ×1 at 0.8072 0.3334 0.6444; neighbours 1 P at 1.52 Å, 1 V at 1.99 Å, 1 Li at 2.09 Å
O ×1 at 0.0560 0.9293 0.4059; neighbours 1 P at 1.49 Å, 1 Li at 1.88 Å
O ×1 at 0.1244 0.3238 0.4008; neighbours 1 P at 1.52 Å, 1 V at 1.92 Å
O ×1 at 0.8665 0.6810 0.6044; neighbours 1 P at 1.52 Å, 1 Li at 1.98 Å, 1 V at 2.06 Å
O ×1 at 0.9357 0.0576 0.5957; neighbours 1 H at 1.01 Å, 1 P at 1.55 Å, 1 Li at 2.15 Å
O ×1 at 0.2024 0.6674 0.3512; neighbours 1 P at 1.53 Å, 1 V at 2.03 Å, 1 Li at 2.09 Å
O ×1 at 0.3560 0.9445 0.3562; neighbours 1 P at 1.61 Å, 1 V at 1.74 Å
O ×1 at 0.5640 0.5672 0.4072; neighbours 1 H at 1.01 Å, 1 P at 1.55 Å, 1 Li at 1.93 Å
O ×1 at 0.6312 0.1796 0.4013; neighbours 1 P at 1.52 Å, 1 V at 1.93 Å
O ×1 at 0.6930 0.8330 0.3548; neighbours 1 P at 1.52 Å, 1 V at 2.05 Å, 1 Li at 2.09 Å
O ×1 at 0.8646 0.5640 0.3623; neighbours 1 P at 1.54 Å, 1 V at 1.83 Å
O ×1 at 0.1467 0.4410 0.1482; neighbours 1 P at 1.59 Å, 1 V at 1.80 Å, 1 Li at 2.10 Å
O ×1 at 0.3109 0.1683 0.1338; neighbours 1 P at 1.52 Å, 1 V at 1.88 Å
O ×1 at 0.3623 0.8281 0.1017; neighbours 1 P at 1.53 Å, 1 Li at 1.96 Å, 1 V at 2.02 Å
O ×1 at 0.4335 0.4552 0.0952; neighbours 1 P at 1.49 Å, 1 Li at 1.99 Å
O ×1 at 0.6511 0.0556 0.1463; neighbours 1 P at 1.53 Å, 1 V at 1.92 Å, 1 Li at 2.01 Å
O ×1 at 0.8072 0.3366 0.1344; neighbours 1 P at 1.51 Å, 1 V at 1.91 Å
O ×1 at 0.8588 0.6775 0.1008; neighbours 1 P at 1.53 Å, 1 Li at 1.98 Å, 1 V at 2.05 Å
O ×1 at 0.9340 0.0558 0.0958; neighbours 1 H at 1.01 Å, 1 P at 1.55 Å, 1 Li at 2.10 Å
Volume 133.4 Å³ per formula unit, formation energy -2954 kJ/mol

### Li3CuF6
Space group Pna2_1 (No. 33), 40 atoms in the conventional cell
Cell: a = 9.447 Å, b = 8.247 Å, c = 4.901 Å
Li ×4 at 0.3968 0.4491 0.4949; neighbours 5 F at 1.85–2.12 Å
Li ×4 at 0.3753 0.8604 0.0070; neighbours 6 F at 1.87–2.31 Å
Li ×4 at 0.3509 0.0519 0.5018; neighbours 6 F at 1.88–2.17 Å
Cu ×4 at 0.3713 0.2396 0.0000; neighbours 6 F at 1.85–1.89 Å
F ×4 at 0.4879 0.0841 0.8264; neighbours 1 Cu at 1.89 Å, 4 Li at 2.07–2.31 Å
F ×4 at 0.4773 0.2444 0.3222; neighbours 1 Cu at 1.87 Å, 3 Li at 1.87–2.17 Å
F ×4 at 0.4753 0.4061 0.8445; neighbours 2 Li at 1.85–1.90 Å, 1 Cu at 1.85 Å
F ×4 at 0.2715 0.0618 0.1456; neighbours 1 Cu at 1.88 Å, 3 Li at 1.90–2.04 Å
F ×4 at 0.2604 0.2335 0.6852; neighbours 1 Cu at 1.87 Å, 2 Li at 1.87–1.94 Å
F ×4 at 0.2528 0.3879 0.1796; neighbours 1 Cu at 1.88 Å, 3 Li at 1.88–2.12 Å
Volume 95.5 Å³ per formula unit, formation energy -2433 kJ/mol

### KMgMn2AlGe3O10F2
Space group P1 (No. 1), 20 atoms in the conventional cell
Cell: a = 5.469 Å, b = 5.473 Å, c = 10.419 Å, α = 95.36 °, β = 95.12 °, γ = 119.89 °
K ×1 at 0.4888 0.4958 0.9770; neighbours 9 O at 2.72–3.48 Å
Mg ×1 at 0.6723 0.3307 0.5060; neighbours 2 F at 1.99–2.03 Å, 4 O at 2.02–2.12 Å
Mn ×1 at 0.9960 0.9971 0.5091; neighbours 4 O at 2.08–2.22 Å, 2 F at 2.12–2.18 Å
Mn ×1 at 0.3404 0.6761 0.5094; neighbours 4 O at 2.08–2.21 Å, 2 F at 2.13–2.21 Å
Al ×1 at 0.7584 0.0967 0.7788; neighbours 4 O at 1.74–1.76 Å
Ge ×1 at 0.0901 0.7585 0.7830; neighbours 4 O at 1.73–1.78 Å
Ge ×1 at 0.2426 0.9135 0.2237; neighbours 4 O at 1.72–1.75 Å
Ge ×1 at 0.9063 0.2453 0.2238; neighbours 4 O at 1.72–1.75 Å
O ×1 at 0.0206 0.0229 0.8363; neighbours 1 Ge at 1.73 Å, 1 Al at 1.75 Å, 2 K at 2.72–3.48 Å
O ×1 at 0.9859 0.9900 0.1591; neighbours 2 Ge at 1.75 Å, 1 K at 3.02 Å
O ×1 at 0.4438 0.8701 0.8356; neighbours 1 Ge at 1.73 Å, 1 Al at 1.74 Å, 2 K at 2.73–3.48 Å
O ×1 at 0.8733 0.4497 0.8430; neighbours 1 Ge at 1.73 Å, 1 Al at 1.75 Å, 2 K at 2.72–3.41 Å
O ×1 at 0.5511 0.1190 0.1561; neighbours 2 Ge at 1.75 Å, 1 K at 3.03 Å
O ×1 at 0.1191 0.5564 0.1600; neighbours 2 Ge at 1.75 Å, 1 K at 3.01 Å
O ×1 at 0.7039 0.0470 0.6066; neighbours 1 Al at 1.76 Å, 1 Mg at 2.02 Å, 2 Mn at 2.08 Å
O ×1 at 0.0253 0.6894 0.6097; neighbours 1 Ge at 1.78 Å, 1 Mg at 2.05 Å, 2 Mn at 2.12 Å
O ×1 at 0.3053 0.9738 0.3917; neighbours 1 Ge at 1.72 Å, 1 Mg at 2.12 Å, 2 Mn at 2.20–2.22 Å
O ×1 at 0.9578 0.2985 0.3921; neighbours 1 Ge at 1.72 Å, 1 Mg at 2.11 Å, 2 Mn at 2.21 Å
F ×1 at 0.3872 0.3650 0.5996; neighbours 1 Mg at 1.99 Å, 2 Mn at 2.12 Å
F ×1 at 0.6317 0.6044 0.3995; neighbours 1 Mg at 2.03 Å, 2 Mn at 2.18–2.21 Å
Volume 265.9 Å³ per formula unit, formation energy -4904 kJ/mol

### Li8N3O
Space group Pm-3m (No. 221), 12 atoms in the conventional cell
Cell: a = 4.762 Å
Li ×8 at 0.7602 0.2398 0.7602; neighbours 1 O at 1.98 Å, 3 N at 2.09 Å
N ×3 at 0.5000 0.0000 0.5000; neighbours 8 Li at 2.09 Å
O ×1 at 0.0000 0.0000 0.0000; neighbours 8 Li at 1.98 Å
Volume 108.0 Å³ per formula unit, formation energy -625 kJ/mol
Same arrangement of atoms: Na8N3O, MgTi3H8, Mg3TiH8

### BaEuV4O12
Space group C2 (No. 5), 36 atoms in the conventional cell
Cell: a = 7.649 Å, b = 7.791 Å, c = 7.673 Å, β = 90.32 °
Ba ×2 at 0.0000 0.4974 0.5000; neighbours 12 O at 2.70–2.82 Å
Eu ×2 at 0.0000 0.9916 0.0000; neighbours 12 O at 2.61–2.85 Å
V ×4 at 0.2276 0.7287 0.2194; neighbours 6 O at 1.69–2.26 Å
V ×4 at 0.7755 0.2258 0.7313; neighbours 6 O at 1.69–2.27 Å
O ×4 at 0.9918 0.7581 0.7543; neighbours 2 V at 1.71–2.19 Å, 1 Eu at 2.62 Å, 1 Ba at 2.82 Å
O ×4 at 0.0047 0.2540 0.2416; neighbours 2 V at 1.71–2.13 Å, 1 Ba at 2.74 Å, 1 Eu at 2.76 Å
O ×4 at 0.7479 0.5110 0.2429; neighbours 2 V at 1.69–2.21 Å, 1 Eu at 2.66 Å, 1 Ba at 2.75 Å
O ×4 at 0.7451 0.5144 0.7594; neighbours 2 V at 1.69–2.27 Å, 1 Eu at 2.64 Å, 1 Ba at 2.80 Å
O ×4 at 0.7465 0.2601 0.0007; neighbours 2 V at 1.70–2.10 Å, 2 Eu at 2.61–2.85 Å
O ×4 at 0.7497 0.2534 0.5122; neighbours 2 V at 1.70–2.26 Å, 2 Ba at 2.70–2.76 Å
Volume 228.6 Å³ per formula unit, formation energy -4535 kJ/mol